# Relaxed crystal structures (calculated, ±0.05 eV per atom)

Sc2AlSi2
Space group P4/mbm (No. 127), 10 atoms in the conventional cell
Cell: a = 6.550 Å, c = 3.998 Å
Sc ×4; neighbours 6 Si at 2.71–2.83 Å, 4 Al at 3.14 Å, 7 Sc at 3.26–4.00 Å
Al ×2; neighbours 4 Si at 2.58 Å, 8 Sc at 3.14 Å
Si ×4; neighbours 1 Si at 2.35 Å, 2 Al at 2.58 Å, 6 Sc at 2.71–2.83 Å
Volume 85.8 Å³ per formula unit, formation energy -3.58 eV per formula unit

Be5Hf
Space group P6/mmm (No. 191), 6 atoms in the conventional cell
Cell: a = 4.517 Å, c = 3.429 Å
Hf ×1; neighbours 18 Be at 2.61–2.84 Å, 2 Hf at 3.43 Å
Be ×2; neighbours 6 Be at 2.15 Å, 3 Hf at 2.61 Å
Be ×3; neighbours 8 Be at 2.15–2.26 Å, 4 Hf at 2.84 Å
Volume 60.6 Å³ per formula unit, formation energy -1.48 eV per formula unit

CaAu2F12
Space group P-4m2 (No. 115), 15 atoms in the conventional cell
Cell: a = 6.016 Å, c = 6.612 Å
Ca ×1; neighbours 12 F at 2.49–3.03 Å
Au ×2; neighbours 6 F at 1.88–1.90 Å
F ×2; neighbours 1 Au at 1.90 Å, 2 Ca at 3.03 Å
F ×2; neighbours 1 Au at 1.88 Å
F ×8; neighbours 1 Au at 1.90 Å, 1 Ca at 2.49 Å
Volume 239.3 Å³ per formula unit, formation energy -21.70 eV per formula unit

# Relaxed crystal structure (±0.03 eV/atom)

### KLaSiS4
Space group P2_1/m (No. 11), 14 atoms in the conventional cell
Cell: a = 6.550 Å, b = 6.531 Å, c = 8.604 Å, β = 107.40 °
K ×2; neighbours 8 S at 3.22–3.40 Å
La ×2; neighbours 9 S at 2.88–3.90 Å
Si ×2; neighbours 4 S at 2.09–2.13 Å
S ×4; neighbours 1 Si at 2.11 Å, 2 La at 2.94–2.97 Å, 2 K at 3.30–3.36 Å
S ×2; neighbours 1 Si at 2.09 Å, 1 La at 2.88 Å, 3 K at 3.22–3.40 Å
S ×2; neighbours 1 Si at 2.13 Å, 4 La at 2.92–3.90 Å, 1 K at 3.28 Å
Volume 175.6 Å³ per formula unit, formation energy -1.699 eV/atom